Cr4O3F9 polymorphs (calculated, ±7 meV/atom)

1) P1, 180.3 Å³ per formula unit, energy above the lowest 0 meV/atom; a = 4.885 Å, b = 5.190 Å, c = 8.511 Å, α = 73.1 °, β = 89.7 °, γ = 62.2 °
   Cr: 1 to 2 O at 1.67–1.93 Å, 4 to 5 F at 1.88–1.98 Å
   O: 2 Cr at 1.67–1.93 Å
   F: 2 Cr at 1.88–1.98 Å
2) P1, 185.4 Å³ per formula unit, energy above the lowest 49 meV/atom; a = 4.745 Å, b = 4.842 Å, c = 9.487 Å, α = 82.6 °, β = 76.0 °, γ = 61.2 °
   Cr: 4 to 5 F at 1.87–2.06 Å, 1 to 2 O at 1.62–1.97 Å
   O: 2 Cr at 1.62–1.97 Å
   F: 2 Cr at 1.87–2.06 Å

* * *

Cr5Si4O14 polymorphs (±15 kJ/mol)

1) P-1, 277.2 Å³ per formula unit, relative energy 122.9 kJ/mol; a = 5.686 Å, b = 7.211 Å, c = 7.685 Å, α = 68.4 °, β = 89.8 °, γ = 72.4 °
   Cr: 4 to 5 O at 1.91–2.07 Å
   Si: 4 O at 1.56–1.66 Å
   O: 1 to 2 Si at 1.56–1.66 Å, 0 to 2 Cr at 1.91–2.07 Å

2) P-1, 276.5 Å³ per formula unit, relative energy 0.0 kJ/mol; a = 5.536 Å, b = 7.620 Å, c = 7.943 Å, α = 118.0 °, β = 107.6 °, γ = 91.3 °
   Cr: 4 to 6 O at 1.97–2.24 Å
   Si: 4 O at 1.59–1.68 Å
   O: 1 to 2 Si at 1.59–1.68 Å, 0 to 3 Cr at 1.97–2.24 Å